## Mixtures of solids and their lowest-energy products at 0 K (calculated)

As2Te3 + 3 Be ⟶ 2 As + 3 BeTe   -3.31 ± 0.3 eV
CoBr2 + MgBr2: no products of lower energy found

---

## Ge5As2Te8 polymorphs (±2 kcal/mol)

a) P1, 400.4 Å³ per formula unit, relative energy 0.0 kcal/mol
   Ge: 4 to 5 Te at 2.79–3.09 Å
   Te: 0 to 3 As at 2.70–3.06 Å, 0 to 4 Ge at 2.79–3.09 Å
   As: 3 to 5 Te at 2.70–3.06 Å
b) P1, 412.5 Å³ per formula unit, relative energy 5.3 kcal/mol
   Ge: 3 to 5 Te at 2.73–3.09 Å
   Te: 1 to 4 Ge at 2.73–3.09 Å, 0 to 2 As at 2.60–2.77 Å
   As: 3 Te at 2.60–2.77 Å

---

## Ga3AsTe3 polymorphs (±7 meV/atom)

a) Cm, 195.6 Å³ per formula unit, energy above the lowest 4 meV/atom; a = 13.599 Å, b = 4.078 Å, c = 7.146 Å, β = 99.2 °
   Ga (0.501, 0.500, 0.014): 1 As at 2.46 Å, 3 Te at 2.62–2.65 Å
   Ga (0.749, 0.000, 0.264): 1 As at 2.48 Å, 3 Te at 2.53–2.66 Å
   Ga (0.505, 0.000, 0.485): 2 As at 2.49 Å, 2 Te at 2.55–2.70 Å
   Te (0.693, 0.000, 0.585): 2 Ga at 2.53–2.55 Å
   Te (0.923, 0.500, 0.805): 3 Ga at 2.65–2.70 Å
   Te (0.695, 0.500, 0.033): 3 Ga at 2.62–2.66 Å
   As (0.934, 0.000, 0.314): 4 Ga at 2.46–2.49 Å
b) Pmn2_1, 196.6 Å³ per formula unit, energy above the lowest 0 meV/atom; a = 4.089 Å, b = 16.447 Å, c = 5.846 Å
   Ga (0.500, 0.069, 0.489): 4 Te at 2.55–2.65 Å
   Ga (0.000, 0.685, 0.984): 1 As at 2.46 Å, 3 Te at 2.55–2.65 Å
   Ga (0.500, 0.556, 0.509): 3 As at 2.45–2.48 Å, 1 Te at 2.64 Å
   Te (0.000, 0.072, 0.777): 3 Ga at 2.64 Å
   Te (0.000, 0.809, 0.721): 2 Ga at 2.55 Å
   Te (0.500, 0.693, 0.272): 3 Ga at 2.64–2.65 Å
   As (0.000, 0.560, 0.749): 4 Ga at 2.45–2.48 Å